Relaxed crystal structures (calculated, from a machine-learned potential, ±0.03 eV per atom)

### NaFe3P3O13
Space group Pm (No. 6), 40 atoms in the conventional cell
Cell: a = 7.388 Å, b = 6.264 Å, c = 10.197 Å, β = 99.67 °
Na ×1 at 0.3313 0.5000 0.7975; neighbours 7 O at 2.45–2.60 Å
Na ×1 at 0.6722 0.0000 0.1961; neighbours 7 O at 2.39–2.59 Å
Fe ×1 at 0.6358 0.0000 0.7982; neighbours 6 O at 1.91–2.11 Å
Fe ×1 at 0.3651 0.5000 0.1986; neighbours 6 O at 1.71–1.99 Å
Fe ×1 at 0.2142 0.0000 0.5600; neighbours 5 O at 1.87–1.95 Å
Fe ×2 at 0.9940 0.2393 0.9952; neighbours 6 O at 1.90–2.21 Å
Fe ×1 at 0.7830 0.5000 0.4445; neighbours 5 O at 1.88–2.01 Å
P ×1 at 0.7756 0.0000 0.5141; neighbours 4 O at 1.51–1.54 Å
P ×1 at 0.2156 0.5000 0.4787; neighbours 4 O at 1.52–1.55 Å
P ×1 at 0.2636 0.0000 0.2349; neighbours 4 O at 1.50–1.56 Å
P ×1 at 0.7414 0.5000 0.7677; neighbours 4 O at 1.51–1.59 Å
P ×1 at 0.6871 0.5000 0.1177; neighbours 4 O at 1.51–1.56 Å
P ×1 at 0.3129 0.0000 0.8877; neighbours 4 O at 1.52–1.55 Å
O ×1 at 0.6361 0.5000 0.2596; neighbours 1 P at 1.55 Å, 2 Fe at 1.99–2.01 Å
O ×2 at 0.2554 0.3065 0.5694; neighbours 1 P at 1.52 Å, 1 Fe at 1.94 Å, 1 Na at 2.60 Å
O ×1 at 0.2114 0.0000 0.3710; neighbours 1 P at 1.50 Å, 1 Fe at 1.92 Å
O ×2 at 0.7929 0.3002 0.0950; neighbours 1 P at 1.51 Å, 1 Fe at 1.97 Å, 1 Na at 2.39 Å
O ×1 at 0.3502 0.5000 0.3774; neighbours 1 P at 1.55 Å, 1 Fe at 1.84 Å
O ×1 at 0.1442 0.5000 0.1136; neighbours 3 Fe at 1.71–2.21 Å
O ×1 at 0.6396 0.0000 0.6099; neighbours 1 P at 1.51 Å, 1 Fe at 1.92 Å
O ×2 at 0.2070 0.7974 0.9114; neighbours 1 P at 1.53 Å, 1 Fe at 1.93 Å, 1 Na at 2.45 Å
O ×1 at 0.9727 0.0000 0.5923; neighbours 1 P at 1.54 Å, 1 Fe at 1.87 Å
O ×1 at 0.0203 0.5000 0.4007; neighbours 1 P at 1.53 Å, 1 Fe at 1.88 Å
O ×2 at 0.3821 0.8091 0.2070; neighbours 1 P at 1.54 Å, 1 Fe at 1.94 Å, 1 Na at 2.47 Å
O ×1 at 0.8740 0.0000 0.9046; neighbours 3 Fe at 1.90 Å
O ×2 at 0.6270 0.3087 0.7922; neighbours 1 P at 1.51 Å, 1 Fe at 1.94 Å, 1 Na at 2.50 Å
O ×1 at 0.4837 0.5000 0.0440; neighbours 1 P at 1.56 Å, 1 Fe at 1.93 Å, 1 Na at 2.58 Å
O ×1 at 0.8042 0.5000 0.6334; neighbours 1 P at 1.52 Å, 1 Fe at 1.91 Å
O ×2 at 0.7443 0.1953 0.4224; neighbours 1 P at 1.53 Å, 1 Fe at 1.94 Å, 1 Na at 2.59 Å
O ×1 at 0.3476 0.0000 0.7418; neighbours 1 P at 1.55 Å, 2 Fe at 1.95–2.11 Å
O ×1 at 0.9200 0.5000 0.8782; neighbours 1 P at 1.59 Å, 2 Fe at 2.04 Å
O ×1 at 0.0837 0.0000 0.1302; neighbours 1 P at 1.56 Å, 2 Fe at 2.07 Å
O ×1 at 0.5089 0.0000 0.9624; neighbours 1 P at 1.52 Å, 1 Fe at 2.05 Å, 1 Na at 2.48 Å
Volume 232.6 Å³ per formula unit, formation energy -42.93 eV per formula unit

---

### Ag3SbS3
Space group R3c (No. 161), 42 atoms in the conventional cell
Cell: a = 10.935 Å, c = 8.817 Å
Ag ×18 at 0.7039 0.7514 0.7089; neighbours 3 S at 2.43–2.80 Å
Sb ×6 at 0.0000 0.0000 0.5060; neighbours 3 S at 2.46 Å
S ×18 at 0.5563 0.7900 0.5309; neighbours 3 Ag at 2.43–2.80 Å, 1 Sb at 2.46 Å
Volume 152.2 Å³ per formula unit, formation energy -1.37 eV per formula unit
Same arrangement of atoms: Ag3AsS3

---

### SrCuO2
Space group Cmcm (No. 63), 16 atoms in the conventional cell
Cell: a = 3.553 Å, b = 16.267 Å, c = 3.897 Å
Sr ×4 at 0.0000 0.3310 0.2500; neighbours 7 O at 2.48–2.64 Å
Cu ×4 at 0.5000 0.4388 0.7500; neighbours 4 O at 1.90–1.95 Å
O ×4 at 0.0000 0.1789 0.2500; neighbours 1 Cu at 1.91 Å, 5 Sr at 2.48–2.64 Å
O ×4 at 0.0000 0.0557 0.7500; neighbours 3 Cu at 1.90–1.95 Å, 2 Sr at 2.56 Å
Volume 56.3 Å³ per formula unit, formation energy -7.99 eV per formula unit

---

### FeP4O12
Space group P2_1 (No. 4), 34 atoms in the conventional cell
Cell: a = 5.178 Å, b = 13.287 Å, c = 7.195 Å, β = 98.03 °
Fe ×2 at 0.4895 0.2351 0.4665; neighbours 6 O at 1.94–2.08 Å
P ×2 at 0.1367 0.1679 0.0842; neighbours 4 O at 1.45–1.65 Å
P ×2 at 0.0218 0.5990 0.5617; neighbours 4 O at 1.49–1.58 Å
P ×2 at 0.9857 0.8747 0.4704; neighbours 4 O at 1.48–1.62 Å
P ×2 at 0.1903 0.8153 0.1355; neighbours 4 O at 1.48–1.57 Å
O ×2 at 0.2894 0.6124 0.5135; neighbours 1 P at 1.49 Å, 1 Fe at 1.99 Å
O ×2 at 0.0326 0.3497 0.7512; neighbours 2 P at 1.57–1.62 Å
O ×2 at 0.9508 0.2690 0.0457; neighbours 2 P at 1.53–1.65 Å
O ×2 at 0.9680 0.1072 0.2181; neighbours 2 P at 1.58–1.61 Å
O ×2 at 0.9272 0.4875 0.5198; neighbours 2 P at 1.56 Å
O ×2 at 0.8546 0.6131 0.0886; neighbours 1 P at 1.45 Å
O ×2 at 0.8106 0.6642 0.4662; neighbours 1 P at 1.49 Å, 1 Fe at 1.94 Å
O ×2 at 0.7948 0.3168 0.4250; neighbours 1 P at 1.49 Å, 1 Fe at 1.97 Å
O ×2 at 0.7202 0.8629 0.5217; neighbours 1 P at 1.48 Å, 1 Fe at 2.02 Å
O ×2 at 0.6241 0.7088 0.7978; neighbours 1 P at 1.50 Å, 1 Fe at 1.94 Å
O ×2 at 0.6044 0.2539 0.7532; neighbours 1 P at 1.48 Å, 1 Fe at 2.08 Å
O ×2 at 0.6536 0.4087 0.9163; neighbours 1 P at 1.55 Å
Volume 245.1 Å³ per formula unit, formation energy -35.97 eV per formula unit

---

### Na3Fe5O9
Space group C2/c (No. 15), 68 atoms in the conventional cell
Cell: a = 13.382 Å, b = 12.020 Å, c = 5.270 Å, β = 90.79 °
Na ×8 at 0.2379 0.9217 0.7681; neighbours 7 O at 2.30–3.01 Å
Na ×4 at 0.5000 0.9068 0.7500; neighbours 5 O at 2.26–2.64 Å
Fe ×8 at 0.6162 0.1795 0.7818; neighbours 4 O at 1.85–1.90 Å
Fe ×8 at 0.3601 0.6606 0.7181; neighbours 4 O at 1.85–1.90 Å
Fe ×4 at 0.5000 0.4349 0.7500; neighbours 6 O at 2.02 Å
O ×8 at 0.5939 0.3178 0.6168; neighbours 3 Fe at 1.90–2.02 Å, 1 Na at 2.42 Å
O ×8 at 0.3650 0.7985 0.8719; neighbours 2 Fe at 1.85 Å, 2 Na at 2.32 Å
O ×8 at 0.7295 0.1078 0.6699; neighbours 2 Fe at 1.85–1.87 Å, 3 Na at 2.30–3.01 Å
O ×8 at 0.9177 0.0523 0.9281; neighbours 3 Fe at 1.87–2.03 Å, 2 Na at 2.66–2.80 Å
O ×4 at 0.5000 0.0944 0.7500; neighbours 2 Fe at 1.87 Å, 3 Na at 2.26–2.64 Å
Volume 211.9 Å³ per formula unit, formation energy -30.16 eV per formula unit

---

### MgMn4Ta4Nb4O24
Space group P1 (No. 1), 37 atoms in the conventional cell
Cell: a = 5.178 Å, b = 5.937 Å, c = 14.523 Å, α = 89.72 °, β = 84.94 °, γ = 89.31 °
Mg ×1 at 0.8846 0.8626 0.9591; neighbours 4 O at 1.87–1.96 Å
Ta ×1 at 0.6527 0.6454 0.8133; neighbours 6 O at 1.90–2.07 Å
Ta ×1 at 0.1934 0.8345 0.6502; neighbours 6 O at 1.82–2.28 Å
Ta ×1 at 0.2965 0.8369 0.3470; neighbours 6 O at 1.81–2.28 Å
Ta ×1 at 0.8346 0.6582 0.1810; neighbours 6 O at 1.90–2.09 Å
Mn ×1 at 0.7510 0.3532 0.9999; neighbours 6 O at 2.12–2.27 Å
Mn ×1 at 0.2456 0.3303 0.4993; neighbours 6 O at 2.15–2.21 Å
Mn ×1 at 0.3565 0.8492 0.0438; neighbours 4 O at 2.00–2.05 Å
Mn ×1 at 0.7446 0.6614 0.4990; neighbours 6 O at 2.13–2.23 Å
Nb ×1 at 0.3266 0.3255 0.1728; neighbours 6 O at 1.85–2.24 Å
Nb ×1 at 0.8037 0.1699 0.3412; neighbours 6 O at 1.78–2.37 Å
Nb ×1 at 0.6848 0.1655 0.6577; neighbours 6 O at 1.79–2.34 Å
Nb ×1 at 0.1732 0.3218 0.8273; neighbours 6 O at 1.84–2.23 Å
O ×1 at 0.1545 0.1133 0.2542; neighbours 2 Nb at 1.90–2.14 Å, 1 Ta at 2.28 Å
O ×1 at 0.6403 0.3871 0.2454; neighbours 2 Nb at 2.05–2.12 Å, 1 Ta at 2.08 Å
O ×1 at 0.8560 0.3775 0.7518; neighbours 1 Ta at 2.06 Å, 2 Nb at 2.08–2.12 Å
O ×1 at 0.3340 0.1067 0.7433; neighbours 2 Nb at 1.90–2.14 Å, 1 Ta at 2.28 Å
O ×1 at 0.8506 0.8631 0.7390; neighbours 2 Ta at 1.93–2.11 Å, 1 Nb at 2.34 Å
O ×1 at 0.3366 0.6216 0.7503; neighbours 2 Ta at 1.95–2.10 Å, 1 Nb at 2.23 Å
O ×1 at 0.1543 0.6304 0.2456; neighbours 2 Ta at 1.98–2.11 Å, 1 Nb at 2.24 Å
O ×1 at 0.6391 0.8706 0.2575; neighbours 2 Ta at 1.91–2.12 Å, 1 Nb at 2.37 Å
O ×1 at 0.5010 0.1427 0.0841; neighbours 1 Nb at 1.85 Å, 2 Mn at 2.01–2.12 Å
O ×1 at 0.9186 0.3719 0.4180; neighbours 1 Nb at 1.78 Å, 2 Mn at 2.16–2.22 Å
O ×1 at 0.5720 0.3703 0.5796; neighbours 1 Nb at 1.79 Å, 2 Mn at 2.15–2.23 Å
O ×1 at 0.0137 0.1427 0.9187; neighbours 1 Nb at 1.84 Å, 1 Mg at 1.87 Å, 1 Mn at 2.12 Å
O ×1 at 0.5414 0.8402 0.9131; neighbours 1 Ta at 1.90 Å, 1 Mg at 1.96 Å, 1 Mn at 2.05 Å
O ×1 at 0.0737 0.6163 0.5781; neighbours 1 Ta at 1.82 Å, 2 Mn at 2.15–2.19 Å
O ×1 at 0.4191 0.6150 0.4183; neighbours 1 Ta at 1.81 Å, 2 Mn at 2.16–2.21 Å
O ×1 at 0.9764 0.8488 0.0843; neighbours 1 Ta at 1.90 Å, 1 Mg at 1.92 Å, 1 Mn at 2.00 Å
O ×1 at 0.0357 0.4005 0.1070; neighbours 1 Nb at 1.90 Å, 1 Ta at 2.09 Å, 1 Mn at 2.26 Å
O ×1 at 0.4438 0.0928 0.4034; neighbours 1 Ta at 1.93 Å, 1 Nb at 2.05 Å, 1 Mn at 2.17 Å
O ×1 at 0.0454 0.0930 0.5938; neighbours 1 Ta at 1.92 Å, 1 Nb at 2.05 Å, 1 Mn at 2.17 Å
O ×1 at 0.4680 0.3913 0.8901; neighbours 1 Nb at 1.90 Å, 1 Ta at 2.07 Å, 1 Mn at 2.27 Å
O ×1 at 0.9477 0.5803 0.8972; neighbours 1 Mg at 1.92 Å, 1 Ta at 2.07 Å, 1 Nb at 2.12 Å, 1 Mn at 2.20 Å
O ×1 at 0.5356 0.8814 0.5950; neighbours 1 Ta at 1.90 Å, 1 Nb at 2.11 Å, 1 Mn at 2.13 Å
O ×1 at 0.9540 0.8823 0.4027; neighbours 1 Ta at 1.90 Å, 1 Nb at 2.10 Å, 1 Mn at 2.15 Å
O ×1 at 0.5529 0.5895 0.0977; neighbours 1 Ta at 2.02 Å, 2 Mn at 2.03–2.18 Å, 1 Nb at 2.20 Å
Volume 444.7 Å³ per formula unit, formation energy -101.32 eV per formula unit

---

### Na6Ca3SnSi2S4O24
Space group P1 (No. 1), 120 atoms in the conventional cell
Cell: a = 9.007 Å, b = 9.020 Å, c = 21.903 Å, α = 89.67 °, β = 89.10 °, γ = 60.75 °
Na: neighbours 5 to 8 O at 2.22–3.02 Å
Ca: neighbours 6 to 8 O at 2.17–2.89 Å
Si: neighbours 4 O at 1.59–1.71 Å
Sn: neighbours 6 O at 1.92–2.26 Å
S: neighbours 4 O at 1.44–1.53 Å
O: neighbours 0 to 1 S at 1.44–1.53 Å, 0 to 2 Ca at 2.17–2.89 Å, 0 to 4 Na at 2.22–3.02 Å, 0 to 1 Si at 1.59–1.71 Å, 0 to 1 Sn at 1.92–2.26 Å
Volume 517.5 Å³ per formula unit, formation energy -94.73 eV per formula unit

---

### K2TlMnF6
Space group I4/mmm (No. 139), 20 atoms in the conventional cell
Cell: a = 6.239 Å, c = 9.201 Å
K ×4 at 0.0000 0.5000 0.2500; neighbours 12 F at 3.13–3.21 Å
Mn ×2 at 0.0000 0.0000 0.0000; neighbours 6 F at 1.86–2.06 Å
Tl ×2 at 0.0000 0.0000 0.5000; neighbours 6 F at 2.54 Å
F ×8 at 0.2105 0.7895 0.0000; neighbours 1 Mn at 1.86 Å, 1 Tl at 2.55 Å, 4 K at 3.21 Å
F ×4 at 0.0000 0.0000 0.2234; neighbours 1 Mn at 2.06 Å, 1 Tl at 2.54 Å, 4 K at 3.13 Å
Volume 179.0 Å³ per formula unit, formation energy -26.31 eV per formula unit
Same arrangement of atoms: Cs2TlPdF6, CsK2RuF6, Rb2AgTiF6, Rb2NaNiF6